## Crystal structures of AlO3 (calculated, ±0.6 kcal/mol)

A) P-1, 61.9 Å³ per formula unit, relative energy 38.1 kcal/mol; a = 5.702 Å, b = 5.703 Å, c = 8.366 Å, α = 97.8 °, β = 98.1 °, γ = 110.4 °
   Al (0.739, 0.403, 0.497): 5 O at 1.76–1.88 Å
   Al (0.597, 0.261, 0.003): 5 O at 1.76–1.88 Å
   O (0.959, 0.486, 0.367): 2 Al at 1.76–1.78 Å
   O (0.485, 0.960, 0.867): 2 Al at 1.76–1.78 Å
   O (0.456, 0.455, 0.402): 2 Al at 1.81–1.83 Å
   O (0.455, 0.457, 0.902): 2 Al at 1.82–1.83 Å
   O (0.625, 0.055, 0.506): 1 O at 1.32 Å, 1 Al at 1.88 Å
   O (0.946, 0.375, 0.995): 1 O at 1.32 Å, 1 Al at 1.88 Å

B) P2_1/c, 40.7 Å³ per formula unit, relative energy 20.5 kcal/mol; a = 5.076 Å, b = 6.196 Å, c = 10.387 Å, β = 94.3 °
   Al (0.030, 0.282, 0.752): 6 O at 1.81–2.03 Å
   Al (0.541, 0.096, 0.346): 6 O at 1.79–2.16 Å
   O (0.849, 0.241, 0.071): 1 O at 1.30 Å, 1 Al at 2.03 Å
   O (0.671, 0.389, 0.048): 1 O at 1.30 Å, 2 Al at 2.05–2.16 Å
   O (0.247, 0.294, 0.909): 2 Al at 1.81–1.90 Å
   O (0.727, 0.338, 0.310): 1 O at 1.44 Å, 2 Al at 1.82–1.85 Å
   O (0.831, 0.976, 0.289): 3 Al at 1.79–1.86 Å
   O (0.324, 0.433, 0.688): 1 O at 1.44 Å, 2 Al at 1.91 Å

C) C2, 37.8 Å³ per formula unit, relative energy 0.0 kcal/mol; a = 14.401 Å, b = 3.666 Å, c = 2.923 Å, β = 101.4 °
   Al (0.692, 0.854, 0.195): 6 O at 1.86–1.96 Å
   O (0.605, 0.868, 0.609): 1 O at 1.49 Å, 2 Al at 1.90 Å
   O (0.961, 0.068, 0.583): 2 O at 1.32–1.49 Å
   O (0.784, 0.855, 0.785): 4 Al at 1.86–1.96 Å

D) P-1, 57.0 Å³ per formula unit, relative energy 28.2 kcal/mol; a = 4.452 Å, b = 5.685 Å, c = 5.691 Å, α = 120.0 °, β = 93.5 °, γ = 108.6 °
   Al (0.000, 0.334, 0.667): 6 O at 1.83 Å
   O (0.181, 0.621, 0.042): 2 Al at 1.83 Å
   O (0.182, 0.512, 0.488): 2 Al at 1.83 Å
   O (0.181, 0.066, 0.596): 2 Al at 1.83 Å

E) R-3m, 45.6 Å³ per formula unit, relative energy 64.4 kcal/mol; a = 4.528 Å, c = 7.689 Å
   Al (0.333, 0.667, 0.167): 6 O at 1.83 Å
   O (0.167, 0.833, 0.333): 2 Al at 1.83 Å

F) Ima2, 41.1 Å³ per formula unit, relative energy 35.9 kcal/mol; a = 7.193 Å, b = 3.909 Å, c = 5.852 Å
   Al (0.000, 0.500, 0.975): 6 O at 1.84–1.89 Å
   O (0.058, 0.841, 0.769): 1 O at 1.50 Å, 2 Al at 1.84–1.88 Å
   O (0.250, 0.147, 0.488): 2 Al at 1.89 Å

G) P-1, 50.0 Å³ per formula unit, relative energy 35.8 kcal/mol; a = 3.513 Å, b = 5.447 Å, c = 5.798 Å, α = 108.0 °, β = 94.0 °, γ = 106.0 °
   Al (0.394, 0.244, 0.606): 6 O at 1.83–2.07 Å
   O (0.149, 0.918, 0.356): 3 Al at 1.84–2.07 Å
   O (0.692, 0.465, 0.459): 1 O at 1.56 Å, 2 Al at 1.83 Å
   O (0.586, 0.408, 0.949): 1 O at 1.32 Å, 1 Al at 1.89 Å

H) P-31m, 61.3 Å³ per formula unit, relative energy 28.9 kcal/mol; a = 5.684 Å, c = 4.381 Å
   Al (0.333, 0.667, 0.000): 6 O at 1.83 Å
   O (0.553, 0.000, 0.831): 2 Al at 1.83 Å


## Reactions of solids, 0 K

Al2O3 + BeO → BeAl2O4   -12 ± 11 kJ/mol
3 Lu2S3 + Gd2S3 → 2 GdLu3S6   -39 ± 40 kJ/mol
2 ZrO2 + Pr2O3 → Pr2Zr2O7   -73 ± 18 kJ/mol